Relaxed crystal structures (computed, from a machine-learned potential, ±0.05 eV per atom)

### HoPdIn
Space group P-62m (No. 189), 9 atoms in the conventional cell
Cell: a = 7.620 Å, c = 3.733 Å
Ho ×3 at 0.0000 0.5946 0.5000
In ×3 at 0.7386 0.7386 0.0000
Pd ×2 at 0.3333 0.6667 0.0000
Pd ×1 at 0.0000 0.0000 0.5000
Volume 62.6 Å³ per formula unit, formation energy -2.84 eV per formula unit
Same arrangement of atoms: HfIrSn, PrAuCd, LaPdTl, YNiIn

---

### Sr2Pd3Bi3
Space group P1 (No. 1), 8 atoms in the conventional cell
Cell: a = 4.333 Å, b = 4.759 Å, c = 10.400 Å, α = 78.70 °, β = 84.35 °, γ = 89.96 °
Sr ×1 at 0.7583 0.5855 0.2209
Sr ×1 at 0.6476 0.7900 0.7522
Bi ×1 at 0.1803 0.4193 0.6020
Bi ×1 at 0.2356 0.9931 0.3800
Bi ×1 at 0.9036 0.1999 0.9504
Pd ×1 at 0.2124 0.6829 0.9868
Pd ×1 at 0.3556 0.1280 0.1133
Pd ×1 at 0.7066 0.2013 0.4945
Volume 209.2 Å³ per formula unit, formation energy -4.58 eV per formula unit